## Lowest-energy products of mixtures of solids, 0 K (computed, from a machine-learned potential)

PrBr3 + Pa: no products of lower energy found
6 MoO2 + 6 Mn → 3 Mo + 4 MnO + Mn2Mo3O8   -677 ± 50 kJ/mol
WTe2 + 2 Cs2Te → W + 4 CsTe   -86 ± 30 kJ/mol
4 AsBr3 + 3 Th → 4 As + 3 ThBr4   -2093 ± 40 kJ/mol
SnS2 + 2 Mn → Sn + 2 MnS   -288 ± 16 kJ/mol
PmCl3 + TiCl4: no products of lower energy found
TlCl3 + CoCl2: no products of lower energy found
AsF3 + Dy → As + DyF3   -830 ± 10 kJ/mol

---

2 EuBr3 + Ni → 2 EuBr2 + NiBr2   -1.42 ± 0.18 eV
La2Te3 + 2 Rb → 2 LaTe + Rb2Te   -1.49 ± 0.3 eV

---

PtTe2 + 2 Sn = SnTe + PtSnTe   −107 ± 18 kJ/mol
EuCl2 + CoCl2: no products of lower energy found
FeCl3 + LuCl3: no products of lower energy found
5 WCl4 + 4 Ta = 5 W + 4 TaCl5   −1158 ± 60 kJ/mol
KF + MnF2 = KMnF3   −42 ± 4 kJ/mol
3 MnCl2 + 2 Nd = 3 Mn + 2 NdCl3   −593 ± 20 kJ/mol
DyN + Sc = Dy + ScN   −51 ± 20 kJ/mol
2 P2Se5 + 5 Hf = 4 P + 5 HfSe2   −2171 ± 70 kJ/mol

---

GeSe2 + As2Se3: no products of lower energy found
GaF3 + PtF4: no products of lower energy found
ZrF4 + Mo: no products of lower energy found
MnF2 + GeF4: no products of lower energy found
KI + NbI5: no products of lower energy found
SmI3 + HgI2: no products of lower energy found